## Relaxed crystal structure (calculated, ±1.2 kcal/mol per atom)

### Rb2InGe4As7
Space group Cm (No. 8), 28 atoms in the conventional cell
Cell: a = 16.328 Å, b = 3.809 Å, c = 12.286 Å, β = 90.45 °
Rb ×2 at 0.7312 0.0000 0.3338; neighbours 8 As at 3.40–3.64 Å, 1 Ge at 3.65 Å, 2 Rb at 3.81 Å
Rb ×2 at 0.7617 0.5000 0.8574; neighbours 6 As at 3.45–3.75 Å, 2 Ge at 3.46 Å, 2 Rb at 3.81 Å, 3 In at 4.23–4.50 Å
In ×2 at 0.5343 0.0000 0.9117; neighbours 3 As at 2.62–2.71 Å, 1 Ge at 2.68 Å, 3 Rb at 4.23–4.50 Å
Ge ×2 at 0.9668 0.0000 0.1307; neighbours 4 As at 2.42–2.49 Å
Ge ×2 at 0.5341 0.5000 0.6290; neighbours 4 As at 2.42–2.45 Å
Ge ×2 at 0.6615 0.0000 0.0506; neighbours 2 As at 2.49 Å, 1 In at 2.68 Å, 3 Rb at 3.46–3.65 Å
Ge ×2 at 0.9708 0.5000 0.3951; neighbours 4 As at 2.44–2.51 Å
As ×2 at 0.8970 0.5000 0.2216; neighbours 3 Ge at 2.44–2.49 Å, 2 Rb at 3.59 Å
As ×2 at 0.6021 0.0000 0.7108; neighbours 2 Ge at 2.42 Å, 1 In at 2.71 Å, 2 Rb at 3.69 Å
As ×2 at 0.9266 0.0000 0.9409; neighbours 1 Ge at 2.42 Å, 2 In at 2.62 Å, 2 Rb at 3.45 Å
As ×2 at 0.5608 0.5000 0.4344; neighbours 3 Ge at 2.43–2.45 Å, 2 Rb at 3.60 Å
As ×2 at 0.6134 0.5000 0.1646; neighbours 3 Ge at 2.43–2.49 Å, 2 Rb at 3.40 Å
As ×2 at 0.8851 0.0000 0.6531; neighbours 1 Ge at 2.45 Å, 2 As at 2.50 Å, 2 Rb at 3.75 Å
As ×2 at 0.8544 0.5000 0.5271; neighbours 2 As at 2.50 Å, 1 Ge at 2.51 Å, 2 Rb at 3.64 Å
Volume 382.0 Å³ per formula unit, formation energy −73 kcal/mol